# Relaxed crystal structures (calculated, ±5 kJ/mol per atom)

### LiMg6La
Space group Pm (No. 6), 8 atoms in the conventional cell
Cell: a = 6.461 Å, b = 5.061 Å, c = 6.565 Å, β = 109.97 °
Li ×1; neighbours 8 Mg at 3.04–3.33 Å, 2 La at 3.33 Å
La ×1; neighbours 12 Mg at 3.23–3.93 Å, 2 Li at 3.33 Å, 2 La at 5.06 Å
Mg ×1; neighbours 6 Mg at 3.03–3.32 Å, 1 Li at 3.22 Å, 2 La at 3.38 Å
Mg ×1; neighbours 8 Mg at 3.11–3.34 Å, 1 Li at 3.13 Å, 2 La at 3.36 Å
Mg ×1; neighbours 2 Li at 3.23–3.33 Å, 8 Mg at 3.25–3.39 Å, 2 La at 3.64 Å
Mg ×1; neighbours 7 Mg at 3.08–3.39 Å, 2 La at 3.26–3.33 Å, 2 Li at 3.33 Å
Mg ×1; neighbours 2 Li at 3.04 Å, 8 Mg at 3.11–3.35 Å, 2 La at 3.63–3.93 Å
Mg ×1; neighbours 9 Mg at 3.03–3.34 Å, 2 La at 3.23–3.33 Å
Volume 201.8 Å³ per formula unit, formation energy -1 kJ/mol

### Tl4SiS4
Space group Cc (No. 9), 36 atoms in the conventional cell
Cell: a = 12.421 Å, b = 11.114 Å, c = 7.519 Å, β = 112.66 °
Tl ×4; neighbours 5 S at 2.91–3.36 Å
Tl ×4; neighbours 5 S at 2.95–3.41 Å
Tl ×4; neighbours 5 S at 2.96–3.62 Å
Tl ×4; neighbours 5 S at 2.89–3.58 Å
Si ×4; neighbours 4 S at 2.12–2.14 Å
S ×4; neighbours 1 Si at 2.12 Å, 5 Tl at 2.91–3.58 Å
S ×4; neighbours 1 Si at 2.14 Å, 4 Tl at 2.89–3.58 Å
S ×4; neighbours 1 Si at 2.12 Å, 5 Tl at 2.95–3.28 Å
S ×4; neighbours 1 Si at 2.12 Å, 6 Tl at 2.94–3.62 Å
Volume 239.5 Å³ per formula unit, formation energy -471 kJ/mol